# Lowest-energy products of mixtures of solids, 0 K (computed, machine-learned potential)

Ho2S3 + Hg: no products of lower energy found
Sc2Se3 + Sn: no products of lower energy found
7 Lu2Te3 + 14 Y = Lu11Te4 + 3 LuTe + 14 YTe   -691 ± 150 kJ/mol
ScCl3 + Ta: no products of lower energy found
TlI3 + Lu = Tl + LuI3   -428 ± 10 kJ/mol
PtTe2 + 4 Na = Pt + 2 Na2Te   -529 ± 30 kJ/mol
ScCl3 + U: no products of lower energy found
PaCl5 + CCl4: no products of lower energy found